Crystal structure (calculated, machine-learned potential, ±5 kJ/mol per atom)

HfNbB2
Space group Amm2 (No. 38), 8 atoms in the conventional cell
Cell: a = 3.174 Å, b = 3.377 Å, c = 8.984 Å
Hf ×2 at 0.0000 0.0000 0.1482
Nb ×2 at 0.5000 0.5000 0.3591
B ×2 at 0.0000 0.0000 0.4407
B ×2 at 0.5000 0.5000 0.0520
Volume 48.1 Å³ per formula unit, formation energy -321 kJ/mol